LAu2Sn in Fm-3m (No. 225): L = La, Ce, Nd and Sm (calculated, ±0.05 eV per atom)

- LaAu2Sn: a 7.125 Å, volume per formula unit 90.4 Å³, formation energy -2.70 eV per formula unit
- CeAu2Sn: a 7.060 Å, volume per formula unit 88.0 Å³, formation energy -2.77 eV per formula unit
- NdAu2Sn: a 7.020 Å, volume per formula unit 86.5 Å³, formation energy -2.77 eV per formula unit
- SmAu2Sn: a 6.979 Å, volume per formula unit 85.0 Å³, formation energy -2.75 eV per formula unit